Relaxed crystal structures (computed, ±0.05 eV/atom)

### CoMnBi2O6
Space group C2/c (No. 15), 40 atoms in the conventional cell
Cell: a = 9.470 Å, b = 5.412 Å, c = 9.583 Å, β = 107.51 °
Mn ×4 at 0.7500 0.7500 0.5000
Co ×4 at 0.5000 0.7514 0.7500
Bi ×8 at 0.6322 0.2166 0.6261
O ×8 at 0.6624 0.5371 0.8881
O ×8 at 0.6522 0.0414 0.8414
O ×8 at 0.5911 0.8086 0.5808
Volume 117.1 Å³ per formula unit, formation energy -1.422 eV/atom

### EuPt4B
Space group P6/mmm (No. 191), 12 atoms in the conventional cell
Cell: a = 5.467 Å, c = 7.490 Å
Eu ×1 at 0.0000 0.0000 0.5000
Eu ×1 at 0.0000 0.0000 0.0000
B ×2 at 0.3333 0.6667 0.5000
Pt ×6 at 0.5000 0.0000 0.7006
Pt ×2 at 0.3333 0.6667 0.0000
Volume 97.0 Å³ per formula unit, formation energy -0.615 eV/atom

### Dy4NiB13
Space group P4/mnc (No. 128), 36 atoms in the conventional cell
Cell: a = 7.289 Å, c = 6.871 Å
Dy ×8 at 0.1849 0.6794 0.5000
Ni ×2 at 0.0000 0.0000 0.5000
B ×2 at 0.0000 0.0000 0.0000
B ×8 at 0.4082 0.9082 0.2500
B ×16 at 0.0399 0.1705 0.2441
Volume 182.5 Å³ per formula unit, formation energy -0.526 eV/atom

### Rb2Be3Cd2F12
Space group P2_13 (No. 198), 76 atoms in the conventional cell
Cell: a = 10.340 Å
Rb ×4 at 0.5561 0.5561 0.5561
Rb ×4 at 0.7943 0.7943 0.7943
Be ×12 at 0.1247 0.9746 0.7602
Cd ×4 at 0.0774 0.0774 0.0774
Cd ×4 at 0.3357 0.3357 0.3357
F ×12 at 0.8986 0.1674 0.0065
F ×12 at 0.9299 0.3361 0.7477
F ×12 at 0.4769 0.9282 0.2112
F ×12 at 0.2413 0.9888 0.6685
Volume 276.4 Å³ per formula unit, formation energy -3.139 eV/atom

### SmCo12B6
Space group R-3m (No. 166), 57 atoms in the conventional cell
Cell: a = 9.393 Å, c = 7.397 Å
Sm ×3 at 0.0000 0.0000 0.0000
Co ×18 at 0.3672 0.3672 0.5000
Co ×18 at 0.1802 0.0901 0.6333
B ×18 at 0.7031 0.8515 0.6203
Volume 188.4 Å³ per formula unit, formation energy -0.296 eV/atom

### ScMnGe2
Space group Pbam (No. 55), 48 atoms in the conventional cell
Cell: a = 9.294 Å, b = 10.117 Å, c = 8.047 Å
Sc ×8 at 0.8289 0.5474 0.7444
Sc ×4 at 0.8349 0.8206 0.5000
Mn ×8 at 0.5825 0.7515 0.7496
Mn ×4 at 0.0000 0.0000 0.7460
Ge ×8 at 0.8323 0.8181 0.8422
Ge ×4 at 0.5400 0.8799 0.5000
Ge ×4 at 0.5379 0.8772 0.0000
Ge ×4 at 0.6319 0.6043 0.5000
Ge ×4 at 0.6274 0.6004 0.0000
Volume 63.0 Å³ per formula unit, formation energy -0.570 eV/atom

### TcB4
Space group P1 (No. 1), 20 atoms in the conventional cell
Cell: a = 5.333 Å, b = 5.374 Å, c = 6.720 Å, α = 76.59 °, β = 77.48 °, γ = 60.37 °
Tc ×1 at 0.3353 0.3441 0.7493
Tc ×1 at 0.5692 0.5875 0.1680
Tc ×1 at 0.9684 0.0362 0.7787
Tc ×1 at 0.0789 0.1008 0.3131
B ×1 at 0.0187 0.4102 0.4985
B ×1 at 0.3718 0.7164 0.5029
B ×1 at 0.6952 0.0435 0.5004
B ×1 at 0.0319 0.7133 0.4818
B ×1 at 0.3874 0.0284 0.5204
B ×1 at 0.6895 0.3960 0.5005
B ×1 at 0.9621 0.6417 0.0101
B ×1 at 0.7648 0.1572 0.0884
B ×1 at 0.2933 0.9866 0.9824
B ×1 at 0.9703 0.3229 0.9740
B ×1 at 0.6232 0.9742 0.0121
B ×1 at 0.2768 0.6572 0.9675
B ×1 at 0.1644 0.5168 0.2374
B ×1 at 0.6329 0.4932 0.8364
B ×1 at 0.6874 0.6922 0.6155
B ×1 at 0.4785 0.1814 0.2626
Volume 40.4 Å³ per formula unit, formation energy 0.075 eV/atom

### ScCu3
Space group Fm-3m (No. 225), 16 atoms in the conventional cell
Cell: a = 6.094 Å
Sc ×4 at 0.0000 0.0000 0.5000
Cu ×4 at 0.5000 0.0000 0.5000
Cu ×8 at 0.7500 0.2500 0.2500
Volume 56.6 Å³ per formula unit, formation energy -0.128 eV/atom